Relaxed crystal structure (computed, ±0.05 eV per atom)

### Pr2WH5P3O9
Space group P2_1/c (No. 14), 80 atoms in the conventional cell
Cell: a = 9.754 Å, b = 8.668 Å, c = 13.112 Å, β = 114.50 °
Pr ×4 at 0.0785 0.1980 0.9601; neighbours 8 O at 2.30–2.66 Å
Pr ×4 at 0.3080 0.0467 0.7564; neighbours 1 H at 2.11 Å, 7 O at 2.28–2.60 Å
P ×4 at 0.4355 0.2569 0.5584; neighbours 1 H at 1.40 Å, 3 O at 1.50–1.57 Å
P ×4 at 0.0364 0.5827 0.8309; neighbours 1 H at 1.38 Å, 3 O at 1.51–1.54 Å
P ×4 at 0.2656 0.7028 0.5803; neighbours 1 H at 1.39 Å, 3 O at 1.52–1.54 Å
H ×4 at 0.2905 0.5314 0.7989; neighbours 1 W at 1.73 Å
H ×4 at 0.4965 0.1115 0.5546; neighbours 1 P at 1.40 Å, 1 W at 2.37 Å
H ×4 at 0.1467 0.6837 0.8316; neighbours 1 P at 1.38 Å
H ×4 at 0.2554 0.7752 0.4832; neighbours 1 P at 1.39 Å
H ×4 at 0.5214 0.4913 0.7971; neighbours 1 W at 1.70 Å, 1 Pr at 2.11 Å
W ×4 at 0.4162 0.3787 0.8438; neighbours 3 H at 1.70–2.37 Å, 2 O at 2.26 Å
O ×4 at 0.5658 0.1737 0.8571; neighbours 1 P at 1.52 Å, 1 W at 2.26 Å, 1 Pr at 2.55 Å
O ×4 at 0.1054 0.4366 0.8935; neighbours 1 P at 1.51 Å, 1 Pr at 2.30 Å
O ×4 at 0.5650 0.3657 0.6116; neighbours 1 P at 1.50 Å, 1 Pr at 2.28 Å
O ×4 at 0.3340 0.2032 0.9331; neighbours 1 P at 1.57 Å, 1 W at 2.26 Å, 2 Pr at 2.60–2.66 Å
O ×4 at 0.1970 0.8135 0.6382; neighbours 1 P at 1.54 Å, 2 Pr at 2.50–2.65 Å
O ×4 at 0.1594 0.5625 0.5431; neighbours 1 P at 1.54 Å, 2 Pr at 2.49–2.59 Å
O ×4 at 0.0605 0.1636 0.6171; neighbours 1 P at 1.54 Å, 2 Pr at 2.45–2.56 Å
O ×4 at 0.0693 0.0549 0.7932; neighbours 1 P at 1.54 Å, 2 Pr at 2.48–2.57 Å
O ×4 at 0.3265 0.2391 0.6145; neighbours 1 P at 1.53 Å, 2 Pr at 2.49–2.56 Å
Volume 252.2 Å³ per formula unit, formation energy -35.99 eV per formula unit